# Relaxed crystal structures (computed, ±0.05 eV/atom)

Na6Bi2B4SO16
Space group C2/c (No. 15), 116 atoms in the conventional cell
Cell: a = 14.195 Å, b = 14.176 Å, c = 9.942 Å, β = 134.20 °
Na ×8 at 0.7053 0.3728 0.2424; neighbours 6 O at 2.36–2.56 Å
Na ×8 at 0.7025 0.3788 0.6674; neighbours 6 O at 2.33–2.57 Å
Na ×4 at 0.5000 0.4125 0.7500; neighbours 6 O at 2.38–2.43 Å
Na ×4 at 0.5000 0.8302 0.7500; neighbours 6 O at 2.38–2.58 Å
Bi ×4 at 0.5000 0.0000 0.0000; neighbours 6 O at 2.07–2.10 Å
Bi ×4 at 0.7500 0.2500 0.0000; neighbours 6 O at 2.34–2.36 Å
B ×8 at 0.3134 0.0275 0.5677; neighbours 3 O at 1.34–1.40 Å
B ×8 at 0.4944 0.2189 0.5495; neighbours 3 O at 1.35–1.43 Å
S ×4 at 0.5000 0.6212 0.7500; neighbours 4 O at 1.47 Å
O ×8 at 0.8817 0.1818 0.6241; neighbours 1 S at 1.48 Å, 3 Na at 2.40–2.48 Å
O ×8 at 0.5082 0.5615 0.6370; neighbours 1 S at 1.47 Å, 3 Na at 2.39–2.49 Å
O ×8 at 0.5611 0.8605 0.0587; neighbours 1 B at 1.43 Å, 1 Bi at 2.07 Å, 2 Na at 2.41–2.58 Å
O ×8 at 0.2273 0.9112 0.0342; neighbours 1 B at 1.34 Å, 2 Na at 2.36–2.38 Å, 1 Bi at 2.36 Å
O ×8 at 0.3281 0.9793 0.9426; neighbours 1 B at 1.40 Å, 1 Bi at 2.10 Å, 2 Na at 2.43–2.56 Å
O ×8 at 0.3618 0.2243 0.4089; neighbours 1 B at 1.35 Å, 2 Na at 2.33–2.37 Å, 1 Bi at 2.34 Å
O ×8 at 0.3846 0.0361 0.2178; neighbours 1 B at 1.40 Å, 1 Bi at 2.10 Å, 2 Na at 2.38–2.57 Å
O ×8 at 0.4284 0.2861 0.8177; neighbours 1 B at 1.36 Å, 1 Bi at 2.35 Å, 2 Na at 2.36 Å
Volume 358.6 Å³ per formula unit, formation energy -2.075 eV/atom

---

FeSi2O6
Space group C2/c (No. 15), 72 atoms in the conventional cell
Cell: a = 5.144 Å, b = 9.060 Å, c = 18.604 Å, β = 94.44 °
Fe ×8 at 0.2638 0.4205 1.0000; neighbours 6 O at 1.81–2.06 Å
Si ×8 at 0.1279 0.2561 0.1465; neighbours 4 O at 1.60–1.64 Å
Si ×8 at 0.6123 0.0820 0.1471; neighbours 4 O at 1.60–1.64 Å
O ×8 at 0.1461 0.2626 0.0590; neighbours 1 Si at 1.64 Å, 2 Fe at 1.93–2.06 Å
O ×8 at 0.5582 0.0649 0.0594; neighbours 1 Si at 1.64 Å, 2 Fe at 1.92–2.06 Å
O ×8 at 0.5693 0.4469 0.0536; neighbours 2 Fe at 1.81 Å
O ×8 at 0.8526 0.1912 0.1663; neighbours 2 Si at 1.60 Å
O ×8 at 0.3553 0.1479 0.1791; neighbours 2 Si at 1.61 Å
O ×8 at 0.1706 0.4194 0.1793; neighbours 2 Si at 1.61 Å
Volume 108.1 Å³ per formula unit, formation energy -2.498 eV/atom

---

ZrPd3
Space group Pm-3m (No. 221), 4 atoms in the conventional cell
Cell: a = 3.962 Å
Zr ×1 at 0.0000 0.0000 0.0000; neighbours 12 Pd at 2.80 Å, 6 Zr at 3.96 Å
Pd ×3 at 0.5000 0.5000 0.0000; neighbours 8 Pd at 2.80 Å, 4 Zr at 2.80 Å
Volume 62.2 Å³ per formula unit, formation energy -0.868 eV/atom
Same arrangement of atoms: TmPd3, UTl3, ScIr3, UAl3